Lowest-energy products of mixtures of solids, 0 K (calculated, machine-learned potential)

Ta3N5 + AcN: no products of lower energy found
2 NbI5 + 5 Ca → 2 Nb + 5 CaI2   -22.10 ± 0.3 eV
WO3 + As2O3: no products of lower energy found
Na2S + US3 → S + Na2US3   -0.72 ± 0.6 eV
Tb2O3 + TcO2: no products of lower energy found
Cr2Te3 + PdTe: no products of lower energy found

---

Polymorphs of NaTa4O8 (±2 kcal/mol)

A) Pmmn, 156.0 Å³ per formula unit, energy above the lowest 0.1 kcal/mol; a = 7.088 Å, b = 10.259 Å, c = 12.874 Å
   Na: 8 O at 2.24–2.59 Å
   Ta: 4 to 6 O at 1.93–2.15 Å, 0 to 1 Ta at 2.63–2.65 Å
   O: 2 to 3 Ta at 1.93–2.15 Å, 0 to 2 Na at 2.24–2.59 Å
B) Cm, 156.1 Å³ per formula unit, energy above the lowest 0.0 kcal/mol; a = 9.578 Å, b = 10.259 Å, c = 9.575 Å, β = 95.7 °
   Na: 8 O at 2.26–2.62 Å
   Ta: 4 to 6 O at 1.93–2.15 Å, 0 to 1 Ta at 2.64–2.69 Å
   O: 2 to 3 Ta at 1.93–2.15 Å, 0 to 2 Na at 2.26–2.62 Å

---

NaETaP3O12, E = Al, Ga and In, space group R3c (No. 161) (±0.03 eV/atom)

compound,a (Å),c (Å),volume per formula unit (Å³),E–O distance (Å),formation energy (eV/atom)
NaAlTaP3O12,8.465,21.710,224.5,1.87,-2.838
NaGaTaP3O12,8.533,21.813,229.2,1.92,-2.649
NaInTaP3O12,8.729,22.077,242.8,2.04,-2.597